Lowest-energy products of mixtures of solids, 0 K (calculated, machine-learned potential)

Er2O3 + Sr: no products of lower energy found

NiBr2 + 2 Li → Ni + 2 LiBr
Formation energies (kcal/mol): NiBr2 -49.2; Li 0.0; Ni 0.0; LiBr -82.4.
ΔE = 1×(0.0) + 2×(-82.4) − 1×(-49.2) − 2×(0.0) ≈ -116 ± 2 kcal/mol

3 SnBr2 + 2 Ho → 3 Sn + 2 HoBr3
Formation energies (kcal/mol): SnBr2 -58; Ho 0; Sn 0; HoBr3 -188.
ΔE = 3×(0) + 2×(-188) − 3×(-58) − 2×(0) = -202 ± 5 kcal/mol